## Relaxed crystal structure (computed, ±0.03 eV/atom)

YNb2NO5
Space group P-1 (No. 2), 36 atoms in the conventional cell
Cell: a = 5.254 Å, b = 5.600 Å, c = 14.836 Å, α = 89.77 °, β = 89.55 °, γ = 89.75 °
Y ×2 at 0.2499 0.7378 0.0008
Y ×2 at 0.7460 0.7652 0.4991
Nb ×2 at 0.6719 0.8091 0.1627
Nb ×2 at 0.1846 0.1923 0.1677
Nb ×2 at 0.1726 0.6819 0.3350
Nb ×2 at 0.7015 0.3220 0.3379
N ×2 at 0.5847 0.5816 0.0879
N ×2 at 0.9696 0.4354 0.4080
O ×2 at 0.0810 0.4145 0.0862
O ×2 at 0.9653 0.9464 0.0922
O ×2 at 0.4600 0.0651 0.0907
O ×2 at 0.3395 0.8688 0.2389
O ×2 at 0.8668 0.1460 0.2420
O ×2 at 0.3513 0.3726 0.2582
O ×2 at 0.8531 0.6400 0.2615
O ×2 at 0.4664 0.5656 0.4073
O ×2 at 0.0812 0.9145 0.4148
O ×2 at 0.5775 0.0860 0.4141
Volume 109.1 Å³ per formula unit, formation energy -2.861 eV/atom